# Crystal structures (computed, ±5 kJ/mol per atom)

### Na6ZnZr3Si2P4O24
Space group P1 (No. 1), 40 atoms in the conventional cell
Cell: a = 8.975 Å, b = 8.977 Å, c = 9.012 Å, α = 60.15 °, β = 60.37 °, γ = 60.03 °
Na ×1; neighbours 6 O at 2.44–2.60 Å
Na ×1; neighbours 6 O at 2.33–2.73 Å
Na ×1; neighbours 6 O at 2.31–2.68 Å
Na ×1; neighbours 7 O at 2.28–2.94 Å
Na ×1; neighbours 8 O at 2.29–3.04 Å
Na ×1; neighbours 8 O at 2.40–2.85 Å
Zr ×1; neighbours 6 O at 1.97–2.19 Å
Zr ×1; neighbours 6 O at 2.01–2.18 Å
Zr ×1; neighbours 6 O at 1.98–2.19 Å
Zn ×1; neighbours 5 O at 2.00–2.18 Å
Si ×1; neighbours 4 O at 1.60–1.64 Å
Si ×1; neighbours 4 O at 1.58–1.64 Å
P ×1; neighbours 4 O at 1.50–1.56 Å
P ×1; neighbours 4 O at 1.50–1.55 Å
P ×1; neighbours 4 O at 1.50–1.56 Å
P ×1; neighbours 4 O at 1.51–1.54 Å
O ×1; neighbours 1 Si at 1.63 Å, 1 Zr at 2.02 Å, 2 Na at 2.46–2.53 Å
O ×1; neighbours 1 P at 1.56 Å, 1 Zr at 2.18 Å, 3 Na at 2.41–2.85 Å
O ×1; neighbours 1 Si at 1.63 Å, 1 Zr at 2.03 Å, 2 Na at 2.49 Å
O ×1; neighbours 1 P at 1.51 Å, 3 Na at 2.33–2.53 Å
O ×1; neighbours 1 P at 1.54 Å, 1 Zr at 2.14 Å, 1 Na at 2.50 Å
O ×1; neighbours 1 P at 1.50 Å, 1 Zn at 2.00 Å, 1 Na at 2.56 Å
O ×1; neighbours 1 P at 1.54 Å, 1 Zr at 2.13 Å, 1 Na at 2.49 Å
O ×1; neighbours 1 P at 1.55 Å, 1 Zr at 2.03 Å, 1 Na at 2.97 Å
O ×1; neighbours 1 P at 1.54 Å, 1 Zr at 2.19 Å, 2 Na at 2.44 Å
O ×1; neighbours 1 Si at 1.63 Å, 1 Zr at 2.02 Å, 2 Na at 2.40–2.70 Å
O ×1; neighbours 1 P at 1.54 Å, 1 Zr at 2.17 Å, 2 Na at 2.39–2.44 Å
O ×1; neighbours 1 Si at 1.58 Å, 1 Zn at 2.04 Å, 2 Na at 2.29–2.33 Å
O ×1; neighbours 1 P at 1.55 Å, 1 Zr at 2.02 Å
O ×1; neighbours 1 Si at 1.60 Å, 1 Zn at 2.03 Å, 2 Na at 2.37–2.51 Å
O ×1; neighbours 1 P at 1.54 Å, 1 Zr at 2.00 Å
O ×1; neighbours 1 Si at 1.64 Å, 1 Zr at 2.01 Å, 2 Na at 2.47–2.87 Å
O ×1; neighbours 1 P at 1.50 Å, 1 Zn at 2.14 Å, 1 Na at 2.28 Å
O ×1; neighbours 1 Si at 1.64 Å, 1 Zr at 1.98 Å, 2 Na at 2.83–2.94 Å
O ×1; neighbours 1 P at 1.54 Å, 1 Zr at 2.12 Å, 1 Na at 2.31 Å
O ×1; neighbours 1 Si at 1.64 Å, 1 Zr at 1.97 Å, 1 Na at 3.04 Å
O ×1; neighbours 1 P at 1.56 Å, 1 Zr at 2.15 Å, 3 Na at 2.50–2.60 Å
O ×1; neighbours 1 P at 1.53 Å, 1 Zr at 2.11 Å, 2 Na at 2.68–2.73 Å
O ×1; neighbours 1 P at 1.55 Å, 1 Zr at 2.19 Å, 3 Na at 2.44–2.56 Å
O ×1; neighbours 1 P at 1.50 Å, 1 Zn at 2.18 Å, 2 Na at 2.38–2.40 Å
Volume 515.6 Å³ per formula unit, formation energy -11112 kJ/mol

### La7SmMn3Fe5O24
Space group P1 (No. 1), 40 atoms in the conventional cell
Cell: a = 7.782 Å, b = 7.827 Å, c = 7.851 Å, α = 90.43 °, β = 90.07 °, γ = 90.76 °
La ×1; neighbours 12 O at 2.40–3.35 Å
La ×1; neighbours 12 O at 2.40–3.33 Å
La ×1; neighbours 10 O at 2.39–3.09 Å
La ×1; neighbours 12 O at 2.38–3.34 Å
La ×1; neighbours 12 O at 2.39–3.31 Å
La ×1; neighbours 12 O at 2.41–3.35 Å
La ×1; neighbours 12 O at 2.40–3.32 Å
Sm ×1; neighbours 10 O at 2.31–3.21 Å
Mn ×1; neighbours 6 O at 1.90–2.13 Å
Mn ×1; neighbours 6 O at 1.89–2.07 Å
Mn ×1; neighbours 6 O at 1.93–2.12 Å
Fe ×1; neighbours 6 O at 2.00–2.02 Å
Fe ×1; neighbours 6 O at 1.98–2.03 Å
Fe ×1; neighbours 6 O at 2.00–2.04 Å
Fe ×1; neighbours 6 O at 1.98–2.02 Å
Fe ×1; neighbours 6 O at 1.97–2.05 Å
O ×1; neighbours 2 Fe at 2.00 Å, 4 La at 2.41–3.12 Å
O ×1; neighbours 2 Fe at 2.02 Å, 4 La at 2.39–3.16 Å
O ×1; neighbours 2 Mn at 1.91–2.12 Å, 4 La at 2.40–3.14 Å
O ×1; neighbours 1 Fe at 1.98 Å, 1 Mn at 2.07 Å, 4 La at 2.38–3.11 Å
O ×1; neighbours 2 Fe at 2.00 Å, 3 La at 2.40–3.07 Å, 1 Sm at 3.08 Å
O ×1; neighbours 2 Fe at 2.00 Å, 3 La at 2.39–3.11 Å, 1 Sm at 3.21 Å
O ×1; neighbours 2 Mn at 1.90–2.10 Å, 3 La at 2.41–3.16 Å, 1 Sm at 2.42 Å
O ×1; neighbours 1 Fe at 1.97 Å, 1 Mn at 2.06 Å, 1 Sm at 2.31 Å, 3 La at 2.52–3.26 Å
O ×1; neighbours 1 Mn at 1.96 Å, 1 Fe at 2.01 Å, 3 La at 2.46–3.35 Å, 1 Sm at 2.56 Å
O ×1; neighbours 1 Fe at 1.98 Å, 1 Mn at 2.01 Å, 3 La at 2.40–2.73 Å
O ×1; neighbours 1 Mn at 1.97 Å, 1 Fe at 2.02 Å, 4 La at 2.46–3.32 Å
O ×1; neighbours 1 Fe at 1.99 Å, 1 Mn at 2.01 Å, 4 La at 2.42–3.34 Å
O ×1; neighbours 1 Mn at 1.93 Å, 1 Fe at 2.03 Å, 3 La at 2.46–3.32 Å, 1 Sm at 2.58 Å
O ×1; neighbours 2 Fe at 1.98–2.00 Å, 3 La at 2.41–2.79 Å
O ×1; neighbours 1 Mn at 1.94 Å, 1 Fe at 2.04 Å, 4 La at 2.46–3.28 Å
O ×1; neighbours 2 Fe at 2.00 Å, 4 La at 2.43–3.30 Å
O ×1; neighbours 2 Fe at 2.00–2.02 Å, 1 Sm at 2.37 Å, 2 La at 2.64–2.76 Å
O ×1; neighbours 2 Fe at 2.00–2.03 Å, 4 La at 2.43–3.31 Å
O ×1; neighbours 2 Mn at 1.89–2.11 Å, 3 La at 2.40–3.35 Å, 1 Sm at 2.74 Å
O ×1; neighbours 2 Mn at 1.90–2.13 Å, 4 La at 2.41–3.33 Å
O ×1; neighbours 2 Fe at 2.00–2.02 Å, 1 Sm at 2.39 Å, 2 La at 2.63–2.77 Å
O ×1; neighbours 2 Fe at 2.00–2.02 Å, 4 La at 2.44–3.31 Å
O ×1; neighbours 1 Mn at 1.95 Å, 1 Fe at 2.04 Å, 3 La at 2.45–3.32 Å, 1 Sm at 2.72 Å
O ×1; neighbours 1 Mn at 1.96 Å, 1 Fe at 2.05 Å, 4 La at 2.45–3.31 Å
Volume 478.1 Å³ per formula unit, formation energy -11160 kJ/mol

### NaNb6O16
Space group Cm (No. 8), 46 atoms in the conventional cell
Cell: a = 14.755 Å, b = 10.289 Å, c = 3.905 Å, β = 90.35 °
Na ×2; neighbours 9 O at 2.50–2.82 Å
Nb ×2; neighbours 7 O at 1.77–2.13 Å
Nb ×2; neighbours 6 O at 1.79–2.12 Å
Nb ×4; neighbours 6 O at 1.84–2.13 Å
Nb ×4; neighbours 6 O at 1.77–2.13 Å
O ×2; neighbours 2 Nb at 1.77–2.13 Å
O ×2; neighbours 2 Nb at 1.79–2.12 Å, 1 Na at 2.63 Å
O ×4; neighbours 2 Nb at 1.87–2.13 Å, 1 Na at 2.76 Å
O ×4; neighbours 2 Nb at 1.77–2.13 Å
O ×4; neighbours 3 Nb at 2.03–2.11 Å
O ×4; neighbours 2 Nb at 1.92 Å, 2 Na at 2.53–2.82 Å
O ×4; neighbours 3 Nb at 2.03–2.10 Å
O ×4; neighbours 2 Nb at 1.84–1.98 Å
O ×2; neighbours 3 Nb at 2.01–2.06 Å
O ×2; neighbours 2 Nb at 2.11 Å, 2 Na at 2.50–2.77 Å
Volume 296.4 Å³ per formula unit, formation energy -5967 kJ/mol

### MgLa2ZrO6
Space group Fm-3m (No. 225), 40 atoms in the conventional cell
Cell: a = 8.002 Å
La ×8; neighbours 12 O at 2.83 Å
Mg ×4; neighbours 6 O at 1.97 Å
Zr ×4; neighbours 6 O at 2.03 Å
O ×24; neighbours 1 Mg at 1.97 Å, 1 Zr at 2.03 Å, 4 La at 2.83 Å
Volume 128.1 Å³ per formula unit, formation energy -3383 kJ/mol
Same arrangement of atoms: K2NaCeF6, Cs2LiScF6, K2AgMoBr6, Rb2LiMoI6

### Ag5Cd8
Space group I-43m (No. 217), 52 atoms in the conventional cell
Cell: a = 9.911 Å
Cd ×24; neighbours 6 Ag at 2.82–3.16 Å, 5 Cd at 2.93–2.96 Å
Cd ×8; neighbours 6 Ag at 2.88–2.94 Å, 6 Cd at 2.96–3.09 Å
Ag ×8; neighbours 9 Cd at 2.85–2.94 Å, 3 Ag at 3.03 Å
Ag ×12; neighbours 10 Cd at 2.82–3.16 Å, 3 Ag at 2.86–3.03 Å
Volume 243.4 Å³ per formula unit, formation energy -104 kJ/mol
Same arrangement of atoms: Cu5Zn8, Au5Cd8, Li8Ag5, V5Al8

### Ho2Zr2O7
Space group Pmma (No. 51), 22 atoms in the conventional cell
Cell: a = 7.396 Å, b = 3.566 Å, c = 10.507 Å
Ho ×2; neighbours 6 O at 2.24–2.27 Å
Ho ×2; neighbours 6 O at 2.16–2.28 Å
Zr ×2; neighbours 8 O at 2.13–2.51 Å
Zr ×2; neighbours 8 O at 2.18–2.32 Å
O ×2; neighbours 2 Ho at 2.24 Å, 2 Zr at 2.28 Å
O ×4; neighbours 3 Ho at 2.17–2.27 Å, 1 Zr at 2.51 Å
O ×2; neighbours 2 Ho at 2.16 Å, 2 Zr at 2.18 Å
O ×2; neighbours 4 Zr at 2.13–2.32 Å
O ×4; neighbours 3 Zr at 2.16–2.18 Å, 1 Ho at 2.28 Å
Volume 138.6 Å³ per formula unit, formation energy -3950 kJ/mol